# Polymorphs of Mg6TiSn (calculated, machine-learned potential, ±1.2 kcal/mol)

a) Amm2, 170.5 Å³ per formula unit, energy above the lowest 0.6 kcal/mol
   Mg: 8 Mg at 3.04–3.21 Å, 2 Sn at 3.06–3.23 Å, 2 Ti at 3.08 Å
   Mg: 10 Mg at 3.06–3.16 Å, 2 Sn at 3.17 Å
   Mg: 8 Mg at 3.04–3.25 Å, 2 Ti at 3.13–3.16 Å, 2 Sn at 3.13 Å
   Mg: 10 Mg at 3.06–3.17 Å, 2 Ti at 3.17 Å
   Ti: 2 Sn at 2.99 Å, 10 Mg at 3.08–3.17 Å
   Sn: 2 Ti at 2.99 Å, 10 Mg at 3.06–3.23 Å
b) Amm2, 170.1 Å³ per formula unit, energy above the lowest 0.0 kcal/mol
   Mg: 8 Mg at 3.01–3.12 Å, 2 Ti at 3.13–3.18 Å, 2 Sn at 3.14–3.16 Å
   Mg: 8 Mg at 2.91–3.20 Å, 2 Ti at 3.10 Å, 2 Sn at 3.14 Å
   Mg: 10 Mg at 3.02–3.20 Å, 2 Sn at 3.12 Å
   Mg: 10 Mg at 3.02–3.20 Å, 2 Ti at 3.07 Å
   Ti: 2 Sn at 3.02 Å, 10 Mg at 3.07–3.18 Å
   Sn: 2 Ti at 3.02 Å, 10 Mg at 3.12–3.16 Å